Crystal structures (computed, ±0.05 eV/atom)

Li4Mn3Cr2TiP6O24
Space group P1 (No. 1), 40 atoms in the conventional cell
Cell: a = 8.255 Å, b = 8.405 Å, c = 8.585 Å, α = 116.31 °, β = 93.05 °, γ = 117.91 °
Li ×1 at 0.8493 0.0914 0.3739; neighbours 5 O at 1.93–2.13 Å
Li ×1 at 0.0550 0.8647 0.5844; neighbours 4 O at 1.89–2.24 Å
Li ×1 at 0.7344 0.4821 0.8922; neighbours 4 O at 1.93–2.00 Å
Li ×1 at 0.3817 0.1873 0.2867; neighbours 4 O at 1.98–2.13 Å
Ti ×1 at 0.1668 0.7009 0.8427; neighbours 6 O at 1.82–2.35 Å
Mn ×1 at 0.8382 0.3028 0.1464; neighbours 6 O at 2.05–2.25 Å
Mn ×1 at 0.6192 0.6519 0.3140; neighbours 5 O at 2.13–2.18 Å
Mn ×1 at 0.3648 0.3286 0.6770; neighbours 5 O at 2.04–2.27 Å
Cr ×1 at 0.0101 0.0222 0.0014; neighbours 4 O at 2.01–2.18 Å
Cr ×1 at 0.4954 0.9921 0.5006; neighbours 6 O at 2.06–2.49 Å
P ×1 at 0.4143 0.1993 0.9666; neighbours 4 O at 1.52–1.60 Å
P ×1 at 0.0333 0.7956 0.2349; neighbours 4 O at 1.52–1.59 Å
P ×1 at 0.7586 0.4471 0.5356; neighbours 4 O at 1.50–1.57 Å
P ×1 at 0.2643 0.5323 0.4543; neighbours 4 O at 1.49–1.58 Å
P ×1 at 0.9678 0.2113 0.7557; neighbours 4 O at 1.52–1.57 Å
P ×1 at 0.5842 0.8049 0.0452; neighbours 4 O at 1.52–1.55 Å
O ×1 at 0.7610 0.6066 0.4931; neighbours 1 P at 1.53 Å, 1 Li at 2.14 Å, 1 Mn at 2.15 Å
O ×1 at 0.3796 0.3722 0.0789; neighbours 1 P at 1.52 Å, 1 Mn at 2.13 Å
O ×1 at 0.1215 0.4216 0.2705; neighbours 1 P at 1.49 Å, 1 Mn at 2.05 Å
O ×1 at 0.9004 0.8651 0.3114; neighbours 1 P at 1.52 Å, 1 Li at 1.99 Å, 1 Mn at 2.18 Å
O ×1 at 0.1908 0.6295 0.6159; neighbours 1 P at 1.58 Å, 1 Ti at 1.82 Å
O ×1 at 0.4565 0.7258 0.4879; neighbours 1 P at 1.54 Å, 1 Cr at 2.06 Å, 1 Mn at 2.14 Å
O ×1 at 0.9160 0.1536 0.8987; neighbours 1 P at 1.52 Å, 1 Cr at 2.05 Å, 1 Mn at 2.25 Å
O ×1 at 0.7878 0.1193 0.6051; neighbours 1 P at 1.52 Å, 1 Li at 2.01 Å, 1 Cr at 2.07 Å
O ×1 at 0.5455 0.2065 0.1042; neighbours 1 P at 1.52 Å, 1 Mn at 2.11 Å, 1 Li at 2.13 Å
O ×1 at 0.5573 0.8252 0.2253; neighbours 1 P at 1.52 Å, 1 Li at 2.13 Å, 1 Mn at 2.15 Å, 1 Cr at 2.38 Å
O ×1 at 0.2075 0.9795 0.8716; neighbours 1 P at 1.60 Å, 1 Ti at 2.10 Å, 1 Cr at 2.10 Å, 1 Li at 2.24 Å
O ×1 at 0.9089 0.5551 0.1062; neighbours 1 P at 1.52 Å, 1 Li at 1.93 Å, 1 Mn at 2.11 Å
O ×1 at 0.0937 0.4580 0.8460; neighbours 1 P at 1.57 Å, 1 Ti at 1.85 Å
O ×1 at 0.7859 0.9977 0.0942; neighbours 1 P at 1.54 Å, 1 Cr at 2.01 Å, 1 Li at 2.11 Å, 1 Mn at 2.21 Å
O ×1 at 0.4893 0.2106 0.8098; neighbours 1 P at 1.53 Å, 1 Li at 1.97 Å, 1 Mn at 2.27 Å, 1 Cr at 2.49 Å
O ×1 at 0.4237 0.8118 0.9518; neighbours 1 P at 1.55 Å, 1 Ti at 1.85 Å
O ×1 at 0.2021 0.8788 0.3964; neighbours 1 P at 1.54 Å, 1 Li at 2.08 Å, 1 Cr at 2.10 Å
O ×1 at 0.1204 0.8924 0.1144; neighbours 1 P at 1.59 Å, 1 Li at 2.09 Å, 1 Cr at 2.18 Å, 1 Ti at 2.35 Å
O ×1 at 0.5533 0.2786 0.5200; neighbours 1 P at 1.57 Å, 1 Li at 1.98 Å, 1 Cr at 2.15 Å, 1 Mn at 2.18 Å
O ×1 at 0.8280 0.3226 0.4069; neighbours 1 P at 1.50 Å, 1 Li at 1.93 Å, 1 Mn at 2.18 Å
O ×1 at 0.0970 0.1364 0.6775; neighbours 1 P at 1.52 Å, 1 Li at 1.89 Å, 1 Mn at 2.04 Å
O ×1 at 0.8848 0.5787 0.7428; neighbours 1 P at 1.57 Å, 1 Ti at 1.99 Å, 1 Li at 2.00 Å
O ×1 at 0.5773 0.6071 0.9111; neighbours 1 P at 1.52 Å, 1 Li at 1.99 Å, 1 Mn at 2.05 Å
O ×1 at 0.2975 0.3757 0.4713; neighbours 1 P at 1.53 Å, 1 Mn at 2.07 Å, 1 Li at 2.10 Å
Volume 445.5 Å³ per formula unit, formation energy -2.525 eV/atom

Co5Si2N6
Space group P1 (No. 1), 52 atoms in the conventional cell
Cell: a = 5.132 Å, b = 10.086 Å, c = 10.249 Å, α = 89.96 °, β = 89.57 °, γ = 89.15 °
Co ×1 at 0.1751 0.2867 0.9155; neighbours 3 N at 1.94–2.05 Å, 2 Co at 2.46–2.56 Å
Co ×1 at 0.0877 0.2114 0.3657; neighbours 4 N at 1.92–2.03 Å, 2 Co at 2.44–2.48 Å
Co ×1 at 0.1254 0.6977 0.1359; neighbours 4 N at 1.89–2.11 Å, 1 Co at 2.42 Å
Co ×1 at 0.1261 0.7995 0.6334; neighbours 4 N at 1.90–2.08 Å, 1 Co at 2.51 Å
Co ×1 at 0.6502 0.9260 0.6896; neighbours 4 N at 1.96–2.24 Å, 1 Co at 2.49 Å
Co ×1 at 0.6651 0.5725 0.1822; neighbours 4 N at 1.91–2.14 Å, 2 Co at 2.52–2.56 Å
Co ×1 at 0.7554 0.0534 0.3025; neighbours 4 N at 1.93–2.16 Å, 3 Co at 2.44–2.57 Å
Co ×1 at 0.8243 0.4409 0.7961; neighbours 4 N at 1.99–2.06 Å, 2 Co at 2.50–2.54 Å
Co ×1 at 0.0007 0.5043 0.0135; neighbours 4 N at 1.92–2.00 Å, 5 Co at 2.42–2.58 Å
Co ×1 at 0.9644 0.0058 0.5219; neighbours 5 N at 1.92–2.35 Å, 4 Co at 2.46–2.54 Å
Co ×1 at 0.1984 0.3939 0.5788; neighbours 4 N at 1.98–2.13 Å
Co ×1 at 0.3009 0.0987 0.0864; neighbours 4 N at 1.98–2.09 Å
Co ×1 at 0.2935 0.6020 0.4261; neighbours 4 N at 1.96–2.11 Å
Co ×1 at 0.2971 0.8929 0.9280; neighbours 4 N at 1.98–2.16 Å
Co ×1 at 0.7896 0.6034 0.5917; neighbours 5 N at 2.07–2.32 Å
Co ×1 at 0.7836 0.9094 0.0911; neighbours 5 N at 2.07–2.48 Å
Co ×1 at 0.7943 0.4271 0.4014; neighbours 4 N at 1.98–2.15 Å
Co ×1 at 0.7023 0.0923 0.9023; neighbours 4 N at 2.07–2.17 Å
Co ×1 at 0.4911 0.4549 0.9799; neighbours 3 N at 1.96–1.98 Å, 4 Co at 2.46–2.58 Å
Co ×1 at 0.4151 0.0772 0.4866; neighbours 4 N at 1.94–2.15 Å, 3 Co at 2.46–2.57 Å
Si ×1 at 0.3084 0.6086 0.7712; neighbours 4 N at 1.73–1.74 Å
Si ×1 at 0.2839 0.8885 0.2731; neighbours 4 N at 1.72–1.76 Å
Si ×1 at 0.3103 0.3874 0.2304; neighbours 4 N at 1.71–1.75 Å
Si ×1 at 0.1961 0.1088 0.7287; neighbours 4 N at 1.71–1.76 Å
Si ×1 at 0.7988 0.7687 0.3811; neighbours 4 N at 1.71–1.76 Å
Si ×1 at 0.8124 0.7321 0.8803; neighbours 4 N at 1.71–1.77 Å
Si ×1 at 0.6966 0.2342 0.6146; neighbours 4 N at 1.70–1.78 Å
Si ×1 at 0.8085 0.2656 0.1251; neighbours 4 N at 1.72–1.77 Å
N ×1 at 0.2039 0.4673 0.8529; neighbours 1 Si at 1.74 Å, 4 Co at 1.94–2.06 Å
N ×1 at 0.1552 0.0238 0.3614; neighbours 1 Si at 1.76 Å, 4 Co at 1.92–2.16 Å
N ×1 at 0.2975 0.5282 0.1302; neighbours 1 Si at 1.75 Å, 4 Co at 1.91–2.02 Å
N ×1 at 0.2897 0.9679 0.6369; neighbours 1 Si at 1.76 Å, 4 Co at 1.91–2.08 Å
N ×1 at 0.8077 0.8279 0.5429; neighbours 1 Si at 1.76 Å, 4 Co at 1.90–2.32 Å
N ×1 at 0.8158 0.6692 0.0414; neighbours 1 Si at 1.77 Å, 4 Co at 1.89–2.48 Å
N ×1 at 0.7593 0.1582 0.4601; neighbours 1 Si at 1.78 Å, 4 Co at 1.93–2.02 Å
N ×1 at 0.8033 0.3412 0.9696; neighbours 1 Si at 1.77 Å, 4 Co at 1.96–2.05 Å
N ×1 at 0.2015 0.6021 0.6120; neighbours 1 Si at 1.73 Å, 4 Co at 1.96–2.13 Å
N ×1 at 0.1834 0.9029 0.1129; neighbours 1 Si at 1.73 Å, 4 Co at 1.98–2.11 Å
N ×1 at 0.1834 0.4054 0.3844; neighbours 1 Si at 1.71 Å, 4 Co at 2.00–2.11 Å
N ×1 at 0.2884 0.1031 0.8885; neighbours 1 Si at 1.71 Å, 4 Co at 1.95–2.16 Å
N ×1 at 0.6698 0.6129 0.3875; neighbours 1 Si at 1.71 Å, 4 Co at 1.97–2.19 Å
N ×1 at 0.6790 0.8880 0.8888; neighbours 1 Si at 1.71 Å, 4 Co at 2.00–2.16 Å
N ×1 at 0.8021 0.3926 0.6083; neighbours 1 Si at 1.70 Å, 4 Co at 1.99–2.15 Å
N ×1 at 0.6866 0.1080 0.1135; neighbours 1 Si at 1.72 Å, 4 Co at 2.00–2.17 Å
N ×1 at 0.8547 0.1185 0.7158; neighbours 2 Si at 1.75 Å, 3 Co at 2.08–2.35 Å
N ×1 at 0.1340 0.2539 0.1733; neighbours 2 Si at 1.74 Å, 2 Co at 1.98–2.03 Å
N ×1 at 0.1215 0.7508 0.3286; neighbours 2 Si at 1.72–1.74 Å, 2 Co at 2.00–2.05 Å
N ×1 at 0.1357 0.7458 0.8290; neighbours 2 Si at 1.73 Å, 2 Co at 1.99–2.08 Å
N ×1 at 0.6443 0.6237 0.7802; neighbours 2 Si at 1.74 Å, 2 Co at 2.06–2.07 Å
N ×1 at 0.6207 0.8726 0.2782; neighbours 2 Si at 1.73 Å, 2 Co at 1.98–2.12 Å
N ×1 at 0.6435 0.3670 0.2339; neighbours 2 Si at 1.72 Å, 2 Co at 1.99–2.14 Å
N ×1 at 0.3637 0.2252 0.6364; neighbours 2 Si at 1.73–1.74 Å, 2 Co at 1.98–2.15 Å
Volume 132.6 Å³ per formula unit, formation energy -0.064 eV/atom

BaMg14VO16
Space group Pmm2 (No. 25), 32 atoms in the conventional cell
Cell: a = 4.150 Å, b = 8.164 Å, c = 10.214 Å
Ba ×1 at 0.0000 0.0000 0.4489; neighbours 6 O at 2.39–3.38 Å
Mg ×1 at 0.0000 0.5000 0.9795; neighbours 5 O at 1.98–2.08 Å
Mg ×1 at 0.0000 0.5000 0.4768; neighbours 5 O at 1.98–2.24 Å
Mg ×1 at 0.5000 0.0000 0.1819; neighbours 5 O at 2.02–2.08 Å
Mg ×1 at 0.5000 0.0000 0.7633; neighbours 6 O at 2.02–2.26 Å
Mg ×1 at 0.5000 0.5000 0.2675; neighbours 5 O at 2.08–2.15 Å
Mg ×1 at 0.5000 0.5000 0.7918; neighbours 5 O at 2.00–2.08 Å
Mg ×2 at 0.5000 0.2542 0.9885; neighbours 6 O at 2.01–2.27 Å
Mg ×2 at 0.5000 0.2670 0.5655; neighbours 5 O at 2.07–2.18 Å
Mg ×2 at 0.0000 0.2578 0.1935; neighbours 5 O at 2.02–2.10 Å
Mg ×2 at 0.0000 0.2516 0.7586; neighbours 6 O at 2.05–2.42 Å
V ×1 at 0.0000 0.0000 0.9838; neighbours 6 O at 2.08–2.16 Å
O ×2 at 0.0000 0.2581 0.9957; neighbours 5 Mg at 1.98–2.42 Å, 1 V at 2.11 Å
O ×2 at 0.0000 0.2782 0.5562; neighbours 4 Mg at 1.98–2.08 Å, 1 Ba at 2.52 Å
O ×2 at 0.5000 0.2461 0.2108; neighbours 5 Mg at 2.03–2.27 Å
O ×2 at 0.5000 0.2567 0.7685; neighbours 6 Mg at 2.00–2.25 Å
O ×1 at 0.5000 0.0000 0.9845; neighbours 4 Mg at 2.02–2.26 Å, 2 V at 2.08 Å
O ×1 at 0.5000 0.0000 0.5651; neighbours 3 Mg at 2.02–2.18 Å, 2 Ba at 2.39 Å
O ×1 at 0.5000 0.5000 0.9897; neighbours 5 Mg at 2.01–2.08 Å
O ×1 at 0.5000 0.5000 0.4743; neighbours 5 Mg at 2.08–2.12 Å
O ×1 at 0.0000 0.0000 0.1953; neighbours 4 Mg at 2.08–2.10 Å, 1 V at 2.16 Å, 1 Ba at 2.59 Å
O ×1 at 0.0000 0.0000 0.7802; neighbours 4 Mg at 2.07–2.08 Å, 1 V at 2.08 Å, 1 Ba at 3.38 Å
O ×1 at 0.0000 0.5000 0.2573; neighbours 5 Mg at 2.08–2.24 Å
O ×1 at 0.0000 0.5000 0.7859; neighbours 5 Mg at 1.98–2.08 Å
Volume 346.1 Å³ per formula unit, formation energy -2.879 eV/atom

Sr3CaAl8Si8O40
Space group Cm (No. 8), 120 atoms in the conventional cell
Cell: a = 10.608 Å, b = 25.970 Å, c = 5.348 Å, β = 113.30 °
Sr ×2 at 0.7170 0.5000 0.3322; neighbours 10 O at 2.48–3.39 Å
Sr ×4 at 0.0326 0.7504 0.6691; neighbours 10 O at 2.47–3.38 Å
Ca ×2 at 0.2157 0.5000 0.3287; neighbours 9 O at 2.40–2.94 Å
Al ×4 at 0.3743 0.6237 0.4981; neighbours 6 O at 1.83–1.99 Å
Al ×4 at 0.8753 0.6249 0.5006; neighbours 6 O at 1.83–1.99 Å
Al ×4 at 0.6246 0.6245 0.9991; neighbours 6 O at 1.85–1.98 Å
Al ×4 at 0.1252 0.6243 0.0012; neighbours 6 O at 1.85–1.97 Å
Si ×4 at 0.8667 0.6894 0.0275; neighbours 4 O at 1.60–1.65 Å
Si ×4 at 0.3659 0.6888 0.0262; neighbours 4 O at 1.61–1.65 Å
Si ×4 at 0.8811 0.9401 0.9696; neighbours 4 O at 1.61–1.65 Å
Si ×4 at 0.3853 0.9397 0.9769; neighbours 4 O at 1.61–1.64 Å
O ×4 at 0.6979 0.6547 0.3499; neighbours 2 Al at 1.89 Å
O ×4 at 0.1982 0.6541 0.3524; neighbours 2 Al at 1.89 Å
O ×4 at 0.0519 0.9055 0.6487; neighbours 2 Al at 1.89 Å
O ×4 at 0.5517 0.9051 0.6496; neighbours 2 Al at 1.89 Å
O ×4 at 0.7032 0.6802 0.9012; neighbours 1 Si at 1.61 Å, 1 Al at 1.85 Å, 1 Sr at 2.51 Å
O ×4 at 0.2022 0.6804 0.9013; neighbours 1 Si at 1.61 Å, 1 Al at 1.85 Å, 1 Sr at 2.51 Å
O ×4 at 0.0449 0.9313 0.0937; neighbours 1 Si at 1.61 Å, 1 Al at 1.85 Å, 1 Sr at 2.51 Å
O ×4 at 0.5499 0.9324 0.1035; neighbours 1 Si at 1.61 Å, 1 Al at 1.86 Å, 1 Ca at 2.44 Å
O ×2 at 0.5167 0.5000 0.5281; neighbours 1 Sr at 2.72 Å, 1 Ca at 2.94 Å
O ×2 at 0.5326 0.0000 0.5297; neighbours 1 Ca at 2.57 Å, 1 Sr at 3.09 Å
O ×4 at 0.7321 0.7504 0.4705; neighbours 2 Sr at 2.72–2.93 Å
O ×4 at 0.4319 0.8215 0.3490; neighbours 1 Si at 1.60 Å, 1 Al at 1.83 Å, 1 Sr at 2.47 Å
O ×4 at 0.9318 0.8225 0.3476; neighbours 1 Si at 1.61 Å, 1 Al at 1.83 Å, 1 Sr at 2.48 Å
O ×4 at 0.8203 0.5715 0.6553; neighbours 1 Si at 1.61 Å, 1 Al at 1.83 Å, 1 Sr at 2.48 Å
O ×4 at 0.3162 0.5687 0.6449; neighbours 1 Si at 1.61 Å, 1 Al at 1.85 Å, 1 Ca at 2.40 Å
O ×4 at 0.4438 0.6592 0.8568; neighbours 1 Si at 1.64 Å, 2 Al at 1.98 Å, 1 Sr at 2.86 Å
O ×4 at 0.9459 0.6598 0.8615; neighbours 1 Si at 1.64 Å, 2 Al at 1.97–1.99 Å, 1 Sr at 2.86 Å
O ×4 at 0.3056 0.9102 0.1431; neighbours 1 Si at 1.64 Å, 2 Al at 1.98 Å, 1 Sr at 2.85 Å
O ×4 at 0.8037 0.9099 0.1372; neighbours 1 Si at 1.63 Å, 2 Al at 1.95–1.98 Å, 1 Ca at 2.85 Å
O ×2 at 0.3513 0.0000 0.0214; neighbours 2 Si at 1.64 Å, 2 Sr at 2.58–3.39 Å
O ×2 at 0.8494 0.0000 0.0312; neighbours 2 Si at 1.65 Å, 1 Ca at 2.52 Å
O ×4 at 0.3966 0.7497 0.9800; neighbours 2 Si at 1.65 Å, 2 Sr at 2.60–3.38 Å
Volume 676.6 Å³ per formula unit, formation energy -2.606 eV/atom

MgMn2O4
Space group P1 (No. 1), 28 atoms in the conventional cell
Cell: a = 5.923 Å, b = 5.943 Å, c = 8.420 Å, α = 89.95 °, β = 89.79 °, γ = 88.26 °
Mg ×1 at 0.0143 0.0088 0.9921; neighbours 4 O at 1.96–2.01 Å
Mg ×1 at 0.5178 0.5040 0.4984; neighbours 4 O at 1.96–2.01 Å
Mg ×1 at 0.2518 0.9993 0.3762; neighbours 6 O at 2.04–2.08 Å
Mg ×1 at 0.7511 0.5028 0.8737; neighbours 6 O at 2.04–2.08 Å
Mn ×1 at 0.4997 0.2452 0.1217; neighbours 6 O at 1.90–2.18 Å
Mn ×1 at 0.4996 0.7510 0.1259; neighbours 6 O at 1.93–2.24 Å
Mn ×1 at 0.7454 1.0000 0.3781; neighbours 6 O at 1.90–2.18 Å
Mn ×1 at 0.4851 0.9941 0.7550; neighbours 4 O at 1.98–2.01 Å
Mn ×1 at 0.9857 0.4950 0.2541; neighbours 4 O at 2.02–2.05 Å
Mn ×1 at 0.0008 0.7518 0.6287; neighbours 6 O at 1.85–1.94 Å
Mn ×1 at 0.9992 0.2501 0.6256; neighbours 6 O at 1.92–2.25 Å
Mn ×1 at 0.2525 0.5003 0.8709; neighbours 6 O at 1.85–1.95 Å
O ×1 at 0.7721 0.9716 0.6331; neighbours 4 Mn at 1.85–2.16 Å
O ×1 at 0.2540 0.4745 0.0993; neighbours 4 Mn at 1.93–2.24 Å
O ×1 at 0.7368 0.0214 0.1197; neighbours 3 Mn at 1.90–2.18 Å, 1 Mg at 1.96 Å
O ×1 at 0.2456 0.5294 0.6416; neighbours 3 Mn at 1.94–2.25 Å, 1 Mg at 2.01 Å
O ×1 at 0.2064 0.9918 0.6197; neighbours 3 Mn at 1.90–2.01 Å, 1 Mg at 2.07 Å
O ×1 at 0.7078 0.4962 0.1151; neighbours 3 Mn at 1.93–2.02 Å, 1 Mg at 2.05 Å
O ×1 at 0.9931 0.7711 0.3993; neighbours 3 Mn at 1.94–2.05 Å, 1 Mg at 2.08 Å
O ×1 at 0.4885 0.2883 0.8660; neighbours 3 Mn at 1.85–2.17 Å, 1 Mg at 2.04 Å
O ×1 at 0.9824 0.2231 0.3989; neighbours 3 Mn at 1.92–2.02 Å, 1 Mg at 2.05 Å
O ×1 at 0.4763 0.7217 0.8961; neighbours 3 Mn at 1.91–2.01 Å, 1 Mg at 2.06 Å
O ×1 at 0.5158 0.7685 0.3555; neighbours 2 Mn at 1.94–1.97 Å, 2 Mg at 1.98–2.06 Å
O ×1 at 0.0229 0.2790 0.8537; neighbours 2 Mn at 1.93 Å, 2 Mg at 1.99–2.06 Å
O ×1 at 0.5075 0.2215 0.3803; neighbours 2 Mn at 1.90–2.18 Å, 2 Mg at 1.96–2.04 Å
O ×1 at 0.0111 0.7291 0.8590; neighbours 2 Mn at 1.94 Å, 2 Mg at 2.01–2.08 Å
O ×1 at 0.2832 0.0009 0.1313; neighbours 2 Mn at 1.93–1.97 Å, 2 Mg at 1.98–2.07 Å
O ×1 at 0.7937 0.5094 0.6310; neighbours 2 Mn at 1.92–1.94 Å, 2 Mg at 1.98–2.06 Å
Volume 74.1 Å³ per formula unit, formation energy -2.352 eV/atom

NaZnNb3Si3S3O24
Space group P1 (No. 1), 105 atoms in the conventional cell
Cell: a = 8.665 Å, b = 8.681 Å, c = 22.332 Å, α = 90.39 °, β = 90.19 °, γ = 119.59 °
Na: neighbours 6 O at 2.17–3.01 Å
Nb: neighbours 6 O at 1.79–2.20 Å
Zn: neighbours 4 to 6 O at 1.88–2.30 Å
Si: neighbours 4 O at 1.54–1.72 Å
S: neighbours 4 O at 1.42–1.51 Å
O: neighbours 0 to 1 Si at 1.54–1.72 Å, 0 to 1 Nb at 1.79–2.20 Å, 0 to 1 S at 1.42–1.51 Å, 0 to 1 Zn at 1.88–2.30 Å, 0 to 1 Na at 2.17–3.01 Å
Volume 486.9 Å³ per formula unit, formation energy -2.343 eV/atom

Li2CuS2
Space group C2/m (No. 12), 10 atoms in the conventional cell
Cell: a = 7.862 Å, b = 3.415 Å, c = 6.182 Å, β = 102.72 °
Li ×4 at 0.8340 0.5000 0.3447; neighbours 4 S at 2.39–2.48 Å
Cu ×2 at 0.5000 0.5000 0.0000; neighbours 4 S at 2.32 Å
S ×4 at 0.8895 0.5000 0.7553; neighbours 2 Cu at 2.32 Å, 4 Li at 2.39–2.48 Å
Volume 80.9 Å³ per formula unit, formation energy -0.927 eV/atom

YMo2Fe10
Space group Immm (No. 71), 26 atoms in the conventional cell
Cell: a = 4.774 Å, b = 8.521 Å, c = 8.587 Å
Y ×2 at 0.0000 0.5000 0.0000; neighbours 18 Fe at 3.00–3.25 Å, 2 Mo at 3.09 Å
Fe ×8 at 0.7500 0.2500 0.7500; neighbours 8 Fe at 2.39–2.62 Å, 2 Mo at 2.62 Å, 2 Y at 3.25 Å
Fe ×4 at 0.5000 0.2875 0.0000; neighbours 8 Fe at 2.48–2.69 Å, 2 Mo at 2.73 Å, 2 Y at 3.00 Å
Fe ×4 at 0.0000 0.0000 0.7273; neighbours 8 Fe at 2.45–2.66 Å, 2 Mo at 2.64 Å, 2 Y at 3.08 Å
Fe ×4 at 0.0000 0.8568 0.0000; neighbours 9 Fe at 2.44–2.69 Å, 4 Mo at 2.94 Å, 1 Y at 3.04 Å
Mo ×4 at 0.5000 0.0000 0.1405; neighbours 1 Mo at 2.41 Å, 12 Fe at 2.62–2.94 Å, 1 Y at 3.09 Å
Volume 174.7 Å³ per formula unit, formation energy 0.025 eV/atom